# Polymorphs of MgNiCr2Fe3P6O24 (computed, ±20 kJ/mol)

A) R3, 428.8 Å³ per formula unit, energy above the lowest 131.1 kJ/mol; a = 8.528 Å, c = 20.426 Å
   Mg: 6 O at 2.01–2.08 Å
   Cr: 6 O at 2.01–2.06 Å
   Fe: 6 O at 1.88–2.14 Å, 0 to 1 Fe at 2.37 Å
   Ni: 6 O at 1.96–2.12 Å
   P: 4 O at 1.48–1.59 Å
   O: 1 P at 1.48–1.59 Å, 0 to 2 Fe at 1.88–2.14 Å, 0 to 1 Mg at 2.01–2.08 Å, 0 to 1 Cr at 2.01–2.06 Å, 0 to 1 Ni at 1.96–2.12 Å
B) R3, 428.7 Å³ per formula unit, energy above the lowest 117.1 kJ/mol; a = 8.517 Å, c = 20.470 Å
   Mg: 6 O at 2.01–2.06 Å
   Cr: 6 O at 2.03–2.06 Å
   Fe: 6 O at 1.89–2.12 Å, 0 to 1 Ni at 2.49 Å
   Ni: 6 O at 1.99–2.10 Å, 1 Fe at 2.49 Å
   P: 4 O at 1.51–1.56 Å
   O: 1 P at 1.51–1.56 Å, 0 to 1 Fe at 1.89–2.12 Å, 0 to 1 Cr at 2.03–2.06 Å, 0 to 1 Ni at 1.99–2.10 Å, 0 to 1 Mg at 2.01–2.06 Å
C) R3, 428.7 Å³ per formula unit, energy above the lowest 187.2 kJ/mol; a = 8.516 Å, c = 20.477 Å
   Mg: 6 O at 1.99–2.03 Å
   Cr: 6 O at 2.00–2.08 Å
   Fe: 6 O at 1.88–2.12 Å
   Ni: 6 O at 1.96–2.12 Å
   P: 4 O at 1.48–1.59 Å
   O: 1 P at 1.48–1.59 Å, 0 to 1 Fe at 1.88–2.12 Å, 0 to 1 Mg at 1.99–2.03 Å, 0 to 1 Cr at 2.00–2.08 Å, 0 to 1 Ni at 1.96–2.12 Å
D) P1, 427.7 Å³ per formula unit, energy above the lowest 16.7 kJ/mol; a = 8.217 Å, b = 8.335 Å, c = 8.460 Å, α = 118.4 °, β = 91.9 °, γ = 117.5 °
   Mg: 7 O at 2.05–2.30 Å
   Cr: 6 O at 1.98–2.43 Å
   Fe: 5 to 6 O at 1.86–2.13 Å
   Ni: 6 O at 1.94–2.24 Å
   P: 4 O at 1.48–1.60 Å
   O: 1 P at 1.48–1.60 Å, 0 to 1 Fe at 1.86–2.13 Å, 0 to 1 Mg at 2.05–2.30 Å, 0 to 1 Cr at 1.98–2.43 Å, 0 to 1 Ni at 1.94–2.24 Å
E) R3, 427.4 Å³ per formula unit, energy above the lowest 83.1 kJ/mol; a = 8.519 Å, c = 20.403 Å
   Mg: 6 O at 2.01–2.07 Å
   Cr: 6 O at 2.02–2.05 Å
   Fe: 6 O at 1.89–2.11 Å, 0 to 1 Ni at 2.45 Å
   Ni: 6 O at 1.99–2.10 Å, 1 Fe at 2.45 Å
   P: 4 O at 1.51–1.56 Å
   O: 1 P at 1.51–1.56 Å, 0 to 1 Fe at 1.89–2.11 Å, 0 to 1 Cr at 2.02–2.05 Å, 0 to 1 Ni at 1.99–2.10 Å, 0 to 1 Mg at 2.01–2.07 Å
F) P1, 429.1 Å³ per formula unit, energy above the lowest 0.0 kJ/mol; a = 8.276 Å, b = 8.315 Å, c = 8.525 Å, α = 60.9 °, β = 61.5 °, γ = 62.3 °
   Mg: 6 O at 2.00–2.36 Å
   Cr: 6 O at 1.99–2.36 Å
   Fe: 6 O at 1.87–2.19 Å
   Ni: 5 O at 1.92–2.08 Å
   P: 4 O at 1.48–1.58 Å
   O: 1 P at 1.48–1.58 Å, 0 to 1 Fe at 1.87–2.19 Å, 0 to 1 Cr at 1.99–2.36 Å, 0 to 1 Ni at 1.92–2.08 Å, 0 to 1 Mg at 2.00–2.36 Å

# Polymorphs of MgNiF5 (±5 kJ/mol)

A) C2/c, 79.4 Å³ per formula unit, energy above the lowest 0.0 kJ/mol
   Mg: 7 F at 1.93–2.47 Å
   Ni: 6 F at 1.78–1.98 Å
   F: 2 Ni at 1.98 Å, 1 Mg at 2.01 Å
   F: 1 Ni at 1.78 Å, 1 Mg at 1.93 Å
   F: 1 Ni at 1.81 Å, 2 Mg at 1.99–2.47 Å
B) P2_1/c, 77.5 Å³ per formula unit, energy above the lowest 1.2 kJ/mol
   Mg: 6 F at 1.94–2.09 Å
   Ni: 6 F at 1.75–2.02 Å
   F: 1 Ni at 1.82 Å, 1 Mg at 1.96 Å
   F: 1 Ni at 1.81 Å, 2 Mg at 2.03–2.09 Å
   F: 1 Ni at 1.75 Å, 1 Mg at 1.97 Å
   F: 1 Ni at 1.79 Å, 1 Mg at 1.94 Å
   F: 2 Ni at 1.99–2.02 Å, 1 Mg at 2.04 Å

# Polymorphs of MgNiFe4O8 (±9 kJ/mol)

1) R3m, 146.1 Å³ per formula unit, relative energy 26.1 kJ/mol
   Mg: 4 O at 1.95 Å
   Fe: 6 O at 1.97–2.06 Å
   Fe: 4 O at 1.90–1.92 Å
   Ni: 6 O at 2.04–2.08 Å
   O: 4 Fe at 1.92–2.06 Å
   O: 3 Fe at 1.90–2.05 Å, 1 Ni at 2.08 Å
   O: 1 Mg at 1.95 Å, 3 Fe at 2.01 Å
   O: 1 Mg at 1.95 Å, 2 Fe at 1.97 Å, 1 Ni at 2.04 Å
2) C2/m, 144.1 Å³ per formula unit, relative energy 0.0 kJ/mol
   Mg: 6 O at 2.05 Å
   Fe: 4 O at 1.88–1.91 Å
   Fe: 6 O at 1.99–2.03 Å
   Ni: 6 O at 2.04–2.07 Å
   O: 3 Fe at 1.90–2.02 Å, 1 Mg at 2.06 Å
   O: 3 Fe at 1.91–2.03 Å, 1 Ni at 2.07 Å
   O: 2 Fe at 1.88–1.99 Å, 1 Ni at 2.04 Å, 1 Mg at 2.05 Å

# Polymorphs of MgNiFeV4O12 (±7 meV/atom)

1) P1, 231.2 Å³ per formula unit, energy above the lowest 41 meV/atom
   Mg: 5 O at 1.97–2.15 Å
   V: 5 O at 1.63–2.27 Å
   Fe: 5 O at 1.84–2.12 Å
   Ni: 6 O at 1.98–2.12 Å
   O: 1 to 3 V at 1.63–2.27 Å, 0 to 1 Fe at 1.84–2.12 Å, 0 to 1 Ni at 1.98–2.12 Å, 0 to 1 Mg at 1.97–2.15 Å
2) P1, 234.8 Å³ per formula unit, energy above the lowest 0 meV/atom
   Mg: 5 O at 2.01–2.21 Å
   V: 4 to 5 O at 1.63–2.11 Å
   Fe: 6 O at 2.06–2.14 Å
   Ni: 6 O at 2.00–2.12 Å
   O: 1 to 2 V at 1.63–2.11 Å, 0 to 1 Ni at 2.00–2.12 Å, 0 to 1 Fe at 2.06–2.14 Å, 0 to 1 Mg at 2.01–2.21 Å
3) C2, 228.3 Å³ per formula unit, energy above the lowest 1 meV/atom
   Mg: 6 O at 2.08–2.17 Å
   V: 4 to 5 O at 1.70–2.15 Å
   Fe: 6 O at 2.02–2.21 Å
   Ni: 6 O at 2.00–2.04 Å
   O: 1 to 2 V at 1.70–2.15 Å, 0 to 1 Ni at 2.00–2.04 Å, 0 to 1 Mg at 2.08–2.17 Å, 0 to 1 Fe at 2.02–2.21 Å

# Polymorphs of MgNiGe2O6

a) C2/c, 106.5 Å³ per formula unit, energy above the lowest 0 meV/atom
   Mg: 6 O at 2.02–2.19 Å
   Ni: 6 O at 2.03–2.11 Å
   Ge: 4 O at 1.70–1.79 Å
   O: 1 to 2 Ge at 1.70–1.79 Å, 1 Mg at 2.02–2.19 Å, 0 to 2 Ni at 2.03–2.11 Å

b) P2_1/c, 110.3 Å³ per formula unit, energy above the lowest 12 meV/atom
   Mg: 6 O at 2.00–2.23 Å
   Ni: 6 O at 2.01–2.12 Å
   Ge: 4 O at 1.70–1.80 Å
   O: 1 to 2 Ge at 1.70–1.80 Å, 1 Mg at 2.00–2.23 Å, 0 to 2 Ni at 2.01–2.12 Å

# Polymorphs of MgNiHO2 (±0.8 kcal/mol)

1) Cm, 49.5 Å³ per formula unit, energy above the lowest 0.0 kcal/mol; a = 6.021 Å, b = 2.939 Å, c = 5.705 Å, β = 101.1 °
   Mg (0.006, 0.000, 0.610): 5 O at 1.95–2.24 Å
   Ni (0.309, 0.500, 0.052): 3 O at 1.86–2.09 Å
   H (0.058, 0.500, 0.272): 1 O at 0.98 Å
   O (0.407, 0.000, 0.312): 1 H at 0.98 Å, 2 Ni at 2.09 Å, 2 Mg at 2.24 Å
   O (0.219, 0.500, 0.721): 1 Ni at 1.86 Å, 3 Mg at 1.95–1.97 Å
2) Cm, 49.7 Å³ per formula unit, energy above the lowest 0.3 kcal/mol; a = 6.044 Å, b = 2.985 Å, c = 5.727 Å, β = 106.0 °
   Mg (0.759, 0.500, 0.360): 4 O at 1.96–1.98 Å
   Ni (0.934, 0.000, 0.969): 4 O at 2.05–2.16 Å
   H (0.559, 0.000, 0.726): 1 O at 0.97 Å
   O (0.896, 0.500, 0.716): 1 H at 0.97 Å, 1 Mg at 1.98 Å, 2 Ni at 2.05 Å
   O (0.539, 0.000, 0.250): 3 Mg at 1.96–1.98 Å, 2 Ni at 2.16 Å
3) P3m1, 57.0 Å³ per formula unit, energy above the lowest 28.5 kcal/mol; a = 3.011 Å, c = 7.261 Å
   Mg (0.333, 0.667, 0.677): 3 O at 2.07 Å
   Ni (0.333, 0.667, 0.023): 6 O at 1.98–2.22 Å
   H (0.667, 0.333, 0.286): 1 O at 0.97 Å
   O (0.000, 0.000, 0.832): 3 Mg at 2.07 Å, 3 Ni at 2.22 Å
   O (0.667, 0.333, 0.152): 1 H at 0.97 Å, 3 Ni at 1.98 Å